# Crystal structures (calculated, ±0.05 eV per atom)

### K2LiSbBr6
Space group Fm-3m (No. 225), 40 atoms in the conventional cell
Cell: a = 10.788 Å
K ×8 at 0.2500 0.2500 0.2500
Li ×4 at 0.0000 0.0000 0.0000
Sb ×4 at 0.0000 0.5000 0.0000
Br ×24 at 0.7549 0.0000 0.0000
Volume 313.9 Å³ per formula unit, formation energy -13.62 eV per formula unit
Same arrangement of atoms: Ca2HfTiO6, LiTl2ScCl6, Cs2HgGaI6, CeEu2ZrO6

---

### TmZn5
Space group P6_3/mmc (No. 194), 36 atoms in the conventional cell
Cell: a = 8.811 Å, c = 8.958 Å
Tm ×6 at 0.8102 0.6203 0.7500
Zn ×2 at 0.0000 0.0000 0.0000
Zn ×4 at 0.6667 0.3333 0.9838
Zn ×6 at 0.5000 0.0000 0.0000
Zn ×6 at 0.4324 0.8648 0.7500
Zn ×12 at 0.1601 0.3202 0.9071
Volume 100.4 Å³ per formula unit, formation energy -1.59 eV per formula unit
Same arrangement of atoms: ThCd5, ErZn5, YZn5, LuZn5

---

### Na2BeGe2O6
Space group Fdd2 (No. 43), 264 atoms in the conventional cell
Cell: a = 7.069 Å, b = 21.445 Å, c = 21.490 Å
Na ×8 at 0.5000 0.0000 0.2579
Na ×8 at 0.0000 0.0000 0.3908
Na ×16 at 0.9892 0.8278 0.2764
Na ×16 at 0.4861 0.8423 0.4142
Be ×16 at 0.9848 0.8313 0.0723
Be ×8 at 0.5000 0.0000 0.1160
Ge ×8 at 0.5000 0.5000 0.2497
Ge ×8 at 0.0000 0.5000 0.4043
Ge ×16 at 0.9877 0.8513 0.4220
Ge ×16 at 0.4940 0.8151 0.2629
O ×16 at 0.2999 0.9908 0.4539
O ×16 at 0.9253 0.8943 0.3581
O ×16 at 0.7805 0.8146 0.4494
O ×16 at 0.2803 0.8459 0.2340
O ×16 at 0.4387 0.7715 0.3275
O ×16 at 0.7965 0.8171 0.1134
O ×16 at 0.9294 0.8834 0.0178
O ×16 at 0.7977 0.9852 0.2909
O ×16 at 0.4331 0.9449 0.1643
Volume 135.7 Å³ per formula unit, formation energy -25.02 eV per formula unit

---

### KH2AsO4
Space group Cc (No. 9), 32 atoms in the conventional cell
Cell: a = 7.064 Å, b = 10.763 Å, c = 6.424 Å, β = 122.66 °
K ×4 at 0.8769 0.6147 0.0028
As ×4 at 0.8774 0.1182 0.0043
H ×4 at 0.9456 0.8991 0.8891
H ×4 at 0.0311 0.3121 0.0655
O ×4 at 0.5610 0.5040 0.0868
O ×4 at 0.9694 0.2484 0.9274
O ×4 at 0.8680 0.1664 0.2550
O ×4 at 0.1207 0.4134 0.2692
Volume 102.8 Å³ per formula unit, formation energy -12.55 eV per formula unit

---

### SmPt5Si3
Space group P6_3/m (No. 176), 54 atoms in the conventional cell
Cell: a = 15.827 Å, c = 3.931 Å
Sm ×6 at 0.9032 0.2937 0.7500
Si ×6 at 0.7670 0.3175 0.2500
Si ×6 at 0.0599 0.4321 0.2500
Si ×6 at 0.8832 0.1325 0.2500
Pt ×6 at 0.7430 0.1556 0.2500
Pt ×6 at 0.6572 0.2258 0.7500
Pt ×6 at 0.0300 0.8853 0.2500
Pt ×6 at 0.9243 0.4585 0.2500
Pt ×6 at 0.7671 0.0415 0.7500
Volume 142.1 Å³ per formula unit, formation energy -8.09 eV per formula unit

---

### Mn8O13F3
Space group P1 (No. 1), 24 atoms in the conventional cell
Cell: a = 4.389 Å, b = 4.845 Å, c = 10.840 Å, α = 89.74 °, β = 89.38 °, γ = 88.62 °
Mn ×1 at 0.9686 0.2430 0.5752
Mn ×1 at 0.9864 0.7438 0.9182
Mn ×1 at 0.9957 0.7672 0.4286
Mn ×1 at 0.0015 0.2700 0.0728
Mn ×1 at 0.5209 0.7458 0.1862
Mn ×1 at 0.5016 0.2319 0.8318
Mn ×1 at 0.4956 0.7528 0.6789
Mn ×1 at 0.5174 0.2450 0.3130
O ×1 at 0.7666 0.0858 0.9465
O ×1 at 0.7580 0.5864 0.5536
O ×1 at 0.7665 0.0835 0.4375
O ×1 at 0.7746 0.5880 0.0598
O ×1 at 0.7098 0.5535 0.7982
O ×1 at 0.7094 0.0595 0.7001
O ×1 at 0.7470 0.5764 0.3064
O ×1 at 0.7476 0.0777 0.1932
O ×1 at 0.2614 0.9173 0.8075
O ×1 at 0.2801 0.9278 0.3074
O ×1 at 0.2834 0.4296 0.1932
O ×1 at 0.2326 0.4171 0.9434
O ×1 at 0.2203 0.9220 0.5567
F ×1 at 0.2518 0.4161 0.6894
F ×1 at 0.2498 0.4293 0.4360
F ×1 at 0.2535 0.9305 0.0664
Volume 230.4 Å³ per formula unit, formation energy -47.31 eV per formula unit

---

### K3Mn2F7
Space group I4/mmm (No. 139), 24 atoms in the conventional cell
Cell: a = 4.158 Å, c = 21.409 Å
K ×4 at 0.0000 0.0000 0.3147
K ×2 at 0.5000 0.5000 0.0000
Mn ×4 at 0.0000 0.0000 0.0981
F ×2 at 0.5000 0.5000 0.5000
F ×8 at 0.0000 0.5000 0.4039
F ×4 at 0.0000 0.0000 0.1953
Volume 185.1 Å³ per formula unit, formation energy -36.47 eV per formula unit
Same arrangement of atoms: Sr3Fe2O7, K3Ni2F7, K3Zn2F7, Ba3Hf2O7

---

### Mg3Al14O24
Space group Cm (No. 8), 82 atoms in the conventional cell
Cell: a = 18.508 Å, b = 5.658 Å, c = 7.991 Å, β = 114.63 °
Mg ×2 at 0.0802 0.5000 0.4563
Mg ×2 at 0.4145 0.5000 0.7940
Mg ×2 at 0.0867 0.0000 0.2113
Al ×2 at 0.1702 0.5000 0.1646
Al ×2 at 0.1672 0.0000 0.6663
Al ×2 at 0.4955 0.5000 0.5007
Al ×4 at 0.0828 0.7519 0.8309
Al ×2 at 0.4988 0.0000 0.0037
Al ×2 at 0.3348 0.0000 0.8377
Al ×2 at 0.2473 0.0000 0.1262
Al ×4 at 0.4136 0.7453 0.1738
Al ×4 at 0.2531 0.2580 0.4884
Al ×2 at 0.4188 0.0000 0.5394
Al ×2 at 0.2534 0.5000 0.8727
O ×2 at 0.1734 0.5000 0.4036
O ×4 at 0.0862 0.2217 0.6030
O ×4 at 0.2509 0.2294 0.7494
O ×2 at 0.1803 0.0000 0.4506
O ×2 at 0.0095 0.0000 0.7494
O ×2 at 0.1626 0.0000 0.9063
O ×4 at 0.0817 0.7203 0.0605
O ×4 at 0.4157 0.2195 0.9324
O ×2 at 0.1632 0.5000 0.9123
O ×2 at 0.0051 0.5000 0.7589
O ×2 at 0.4889 0.0000 0.2242
O ×2 at 0.3351 0.0000 0.0847
O ×4 at 0.4252 0.7518 0.4175
O ×4 at 0.2398 0.7528 0.2460
O ×2 at 0.4904 0.5000 0.2582
O ×2 at 0.3399 0.5000 0.0756
O ×2 at 0.3201 0.5000 0.5783
O ×2 at 0.3311 0.0000 0.5876
Volume 380.3 Å³ per formula unit, formation energy -140.85 eV per formula unit


Mg2La
Space group P-62m (No. 189), 6 atoms in the conventional cell
Cell: a = 6.090 Å, c = 5.294 Å
La ×2; neighbours 9 Mg at 3.41–3.52 Å, 3 La at 3.52 Å
Mg ×3; neighbours 4 Mg at 3.15–3.21 Å, 4 La at 3.41 Å
Mg ×1; neighbours 6 Mg at 3.21 Å, 6 La at 3.52 Å
Volume 85.0 Å³ per formula unit, formation energy -0.03 eV per formula unit
Same arrangement of atoms: Mg2Y, Mg2Ce

---

Dy5Pt2Sb
Space group I4/mcm (No. 140), 32 atoms in the conventional cell
Cell: a = 7.749 Å, c = 13.192 Å
Dy ×4; neighbours 4 Pt at 3.01 Å, 2 Sb at 3.30 Å, 8 Dy at 3.45 Å
Dy ×16; neighbours 3 Pt at 2.90–2.94 Å, 2 Sb at 3.27 Å, 11 Dy at 3.45–4.13 Å
Sb ×4; neighbours 10 Dy at 3.27–3.30 Å
Pt ×8; neighbours 8 Dy at 2.90–3.01 Å, 1 Pt at 3.01 Å
Volume 198.0 Å³ per formula unit, formation energy -8.41 eV per formula unit
Same arrangement of atoms: Er5Au2Sb, Lu5Ni2Bi, Ho5Ni2Sb, Er5Pt2Sb

---

Nd2IrGe3
Space group Pmm2 (No. 25), 6 atoms in the conventional cell
Cell: a = 4.054 Å, b = 4.331 Å, c = 7.260 Å
Nd ×1; neighbours 2 Ir at 3.06 Å, 10 Ge at 3.19–3.26 Å, 8 Nd at 4.05–4.33 Å
Nd ×1; neighbours 8 Ge at 3.09–3.19 Å, 4 Ir at 3.21 Å, 8 Nd at 4.05–4.33 Å
Ge ×1; neighbours 3 Ge at 2.47–2.51 Å, 6 Nd at 3.19–3.23 Å
Ge ×1; neighbours 2 Ir at 2.43 Å, 1 Ge at 2.47 Å, 6 Nd at 3.09–3.19 Å
Ge ×1; neighbours 1 Ir at 2.42 Å, 2 Ge at 2.51 Å, 6 Nd at 3.19–3.26 Å
Ir ×1; neighbours 3 Ge at 2.42 Å, 6 Nd at 3.06–3.21 Å
Volume 127.5 Å³ per formula unit, formation energy -5.03 eV per formula unit

---

KMoIO6
Space group Pbca (No. 61), 72 atoms in the conventional cell
Cell: a = 7.324 Å, b = 19.187 Å, c = 7.785 Å
K ×8; neighbours 8 O at 2.62–3.04 Å
Mo ×8; neighbours 6 O at 1.71–2.23 Å
I ×8; neighbours 3 O at 1.78–1.84 Å
O ×8; neighbours 1 I at 1.84 Å, 1 Mo at 2.23 Å, 1 K at 2.75 Å
O ×8; neighbours 1 I at 1.78 Å, 2 K at 2.62–3.01 Å
O ×8; neighbours 1 I at 1.82 Å, 1 Mo at 2.19 Å
O ×8; neighbours 1 Mo at 1.71 Å, 2 K at 2.82–3.04 Å
O ×8; neighbours 2 Mo at 1.89–2.02 Å
O ×8; neighbours 1 Mo at 1.73 Å, 3 K at 2.79–2.89 Å
Volume 136.8 Å³ per formula unit, formation energy -13.23 eV per formula unit